# Polymorphs of Na2Zn2Se3 (calculated, from a machine-learned potential, ±1.1 kcal/mol)

A) C2/c, 160.6 Å³ per formula unit, energy above the lowest 0.0 kcal/mol
   Na: 6 Se at 2.97–3.08 Å
   Na: 6 Se at 2.94–3.08 Å
   Na: 5 Se at 2.82–3.31 Å
   Zn: 4 Se at 2.44–2.51 Å
   Zn: 4 Se at 2.43–2.54 Å
   Se: 3 Zn at 2.48–2.51 Å, 4 Na at 3.05–3.31 Å
   Se: 3 Zn at 2.48–2.54 Å, 3 Na at 2.84–2.97 Å
   Se: 2 Zn at 2.43 Å, 4 Na at 2.82–3.01 Å

B) P2_12_12_1, 158.5 Å³ per formula unit, energy above the lowest 7.9 kcal/mol
   Na: 6 Se at 2.87–3.49 Å
   Na: 6 Se at 2.88–3.47 Å
   Zn: 4 Se at 2.39–2.53 Å
   Zn: 4 Se at 2.39–2.53 Å
   Se: 3 Zn at 2.48–2.53 Å, 4 Na at 3.02–3.12 Å
   Se: 3 Zn at 2.48–2.53 Å, 4 Na at 3.02–3.11 Å
   Se: 2 Zn at 2.39 Å, 4 Na at 2.87–3.49 Å